Crystal structures (calculated, from a machine-learned potential, ±1.2 kcal/mol per atom)

### LiMnPO4
Space group I-4 (No. 82), 14 atoms in the conventional cell
Cell: a = 4.265 Å, c = 9.290 Å
Li ×2 at 0.0000 0.0000 0.0000; neighbours 4 O at 1.98 Å
Mn ×2 at 0.5000 0.0000 0.7500; neighbours 4 O at 2.04 Å
P ×2 at 0.0000 0.0000 0.5000; neighbours 4 O at 1.54 Å
O ×8 at 0.7795 0.1945 0.5961; neighbours 1 P at 1.54 Å, 1 Li at 1.98 Å, 1 Mn at 2.04 Å
Volume 84.5 Å³ per formula unit, formation energy -403 kcal/mol

### MnVN2
Space group R3m (No. 160), 12 atoms in the conventional cell
Cell: a = 3.191 Å, c = 15.594 Å
Mn ×3 at 0.6667 0.3333 0.2708; neighbours 4 N at 2.00–2.05 Å
V ×3 at 0.0000 0.0000 0.4353; neighbours 4 N at 1.78–1.93 Å
N ×3 at 0.3333 0.6667 0.4729; neighbours 3 V at 1.93 Å, 1 Mn at 2.05 Å
N ×3 at 0.0000 0.0000 0.3211; neighbours 1 V at 1.78 Å, 3 Mn at 2.00 Å
Volume 45.8 Å³ per formula unit, formation energy -54 kcal/mol
Same arrangement of atoms: CdMnS2, Ga2BiAs, AlGaSb2, AgInSe2

### BaFe2Nb2P6O24
Space group P2_1/c (No. 14), 70 atoms in the conventional cell
Cell: a = 12.442 Å, b = 8.464 Å, c = 9.157 Å, β = 95.42 °
Ba ×2 at 0.5000 0.0000 0.0000; neighbours 12 O at 2.66–3.49 Å
Nb ×4 at 0.1479 0.5008 0.2146; neighbours 6 O at 1.92–2.00 Å
Fe ×4 at 0.3520 0.4992 0.8089; neighbours 6 O at 1.94–2.03 Å
P ×4 at 0.6061 0.6466 0.8551; neighbours 4 O at 1.51–1.57 Å
P ×4 at 0.2573 0.7173 0.5053; neighbours 4 O at 1.50–1.56 Å
P ×4 at 0.1106 0.1385 0.3662; neighbours 4 O at 1.49–1.54 Å
O ×4 at 0.3390 0.6935 0.9245; neighbours 1 P at 1.51 Å, 1 Fe at 1.97 Å, 1 Ba at 3.31 Å
O ×4 at 0.6075 0.8204 0.8160; neighbours 1 P at 1.51 Å, 1 Fe at 1.99 Å, 1 Ba at 2.71 Å
O ×4 at 0.5054 0.5649 0.7854; neighbours 1 P at 1.52 Å, 1 Fe at 2.02 Å, 1 Ba at 2.66 Å
O ×4 at 0.7016 0.5645 0.7849; neighbours 1 P at 1.57 Å, 1 Nb at 1.95 Å, 1 Ba at 3.49 Å
O ×4 at 0.3169 0.6033 0.6098; neighbours 1 P at 1.50 Å, 1 Fe at 2.03 Å, 1 Ba at 2.72 Å
O ×4 at 0.6167 0.8648 0.5207; neighbours 1 P at 1.51 Å, 1 Fe at 1.94 Å, 1 Ba at 3.41 Å
O ×4 at 0.1825 0.6232 0.3893; neighbours 1 P at 1.56 Å, 1 Nb at 1.92 Å
O ×4 at 0.8845 0.8714 0.4665; neighbours 1 P at 1.53 Å, 1 Nb at 2.00 Å
O ×4 at 0.8182 0.1756 0.4159; neighbours 1 P at 1.53 Å, 1 Nb at 1.97 Å
O ×4 at 0.1138 0.3156 0.3267; neighbours 1 P at 1.54 Å, 1 Nb at 1.94 Å
O ×4 at 0.9998 0.0750 0.3022; neighbours 1 P at 1.54 Å, 1 Nb at 1.93 Å
O ×4 at 0.1973 0.0473 0.3019; neighbours 1 P at 1.49 Å, 1 Fe at 1.96 Å
Volume 480.0 Å³ per formula unit, formation energy -2096 kcal/mol

### Ba2LaV3O11
Space group P2_1/c (No. 14), 68 atoms in the conventional cell
Cell: a = 12.394 Å, b = 7.780 Å, c = 11.189 Å, β = 103.02 °
Ba ×4 at 0.7355 0.7269 0.5592; neighbours 12 O at 2.72–3.42 Å
Ba ×4 at 0.9459 0.2528 0.6112; neighbours 11 O at 2.77–3.10 Å
La ×4 at 0.5014 0.5004 0.7921; neighbours 8 O at 2.39–2.75 Å
V ×4 at 0.5989 0.2554 0.5246; neighbours 4 O at 1.66–1.74 Å
V ×4 at 0.8208 0.4806 0.8289; neighbours 4 O at 1.67–1.81 Å
V ×4 at 0.8178 0.0185 0.8303; neighbours 4 O at 1.67–1.81 Å
O ×4 at 0.6897 0.5595 0.7861; neighbours 1 V at 1.70 Å, 1 La at 2.39 Å, 2 Ba at 3.02–3.41 Å
O ×4 at 0.3137 0.4423 0.6921; neighbours 1 V at 1.70 Å, 1 La at 2.39 Å, 2 Ba at 3.04–3.42 Å
O ×4 at 0.8361 0.2495 0.8339; neighbours 2 V at 1.81 Å, 2 Ba at 3.09 Å
O ×4 at 0.1203 0.0549 0.5317; neighbours 1 V at 1.67 Å, 3 Ba at 2.82–2.95 Å
O ×4 at 0.1063 0.0588 0.7684; neighbours 1 V at 1.68 Å, 3 Ba at 2.75–2.88 Å
O ×4 at 0.5169 0.2075 0.8790; neighbours 1 V at 1.74 Å, 2 La at 2.47 Å, 1 Ba at 3.36 Å
O ×4 at 0.6163 0.0366 0.5284; neighbours 1 V at 1.71 Å, 2 La at 2.72–2.75 Å, 1 Ba at 2.81 Å
O ×4 at 0.7183 0.3622 0.5542; neighbours 1 V at 1.66 Å, 2 Ba at 2.84–2.88 Å
O ×4 at 0.5179 0.2925 0.6303; neighbours 1 V at 1.74 Å, 2 La at 2.46 Å, 1 Ba at 3.37 Å
O ×4 at 0.1245 0.4424 0.7800; neighbours 1 V at 1.67 Å, 3 Ba at 2.77–2.96 Å
O ×4 at 0.1100 0.4376 0.5368; neighbours 1 V at 1.68 Å, 3 Ba at 2.72–2.92 Å
Volume 262.8 Å³ per formula unit, formation energy -1195 kcal/mol

### Zn3B2O6
Space group C2/c (No. 15), 88 atoms in the conventional cell
Cell: a = 23.770 Å, b = 5.033 Å, c = 8.373 Å, β = 102.93 °
Zn ×8 at 0.3724 0.1834 0.1206; neighbours 4 O at 1.91–1.99 Å
Zn ×8 at 0.2907 0.8072 0.2886; neighbours 4 O at 1.92–1.97 Å
Zn ×8 at 0.4506 0.6720 0.3248; neighbours 4 O at 1.92–2.00 Å
B ×8 at 0.0657 0.3226 0.5377; neighbours 3 O at 1.36–1.39 Å
B ×8 at 0.3128 0.3140 0.4800; neighbours 3 O at 1.37 Å
O ×8 at 0.0814 0.4120 0.0404; neighbours 1 B at 1.39 Å, 2 Zn at 1.92–1.98 Å
O ×8 at 0.0811 0.8181 0.1805; neighbours 1 B at 1.37 Å, 2 Zn at 1.91–1.93 Å
O ×8 at 0.1629 0.6746 0.8795; neighbours 1 B at 1.38 Å, 2 Zn at 1.97 Å
O ×8 at 0.2848 0.8141 0.8398; neighbours 1 B at 1.37 Å, 2 Zn at 1.97 Å
O ×8 at 0.0365 0.8000 0.8993; neighbours 1 B at 1.36 Å, 2 Zn at 1.97–2.00 Å
O ×8 at 0.1846 0.9115 0.5200; neighbours 1 B at 1.38 Å, 2 Zn at 1.92–1.96 Å
Volume 122.0 Å³ per formula unit, formation energy -570 kcal/mol

### ScV2O2
Space group P1 (No. 1), 20 atoms in the conventional cell
Cell: a = 5.308 Å, b = 6.750 Å, c = 7.426 Å, α = 115.45 °, β = 96.15 °, γ = 99.16 °
Sc ×1 at 0.1865 0.7401 0.8187; neighbours 5 O at 2.07–2.20 Å
Sc ×1 at 0.3408 0.2636 0.1800; neighbours 4 O at 2.07–2.18 Å
Sc ×1 at 0.7649 0.9857 0.0567; neighbours 6 O at 2.04–2.31 Å
Sc ×1 at 0.9417 0.3583 0.8958; neighbours 5 O at 2.07–2.20 Å
V ×1 at 0.8534 0.8918 0.5826; neighbours 3 O at 1.99–2.17 Å, 4 V at 2.56–2.87 Å
V ×1 at 0.0871 0.2664 0.4990; neighbours 2 O at 1.98–2.02 Å, 5 V at 2.47–2.80 Å
V ×1 at 0.3966 0.1255 0.7288; neighbours 4 O at 2.13–2.27 Å, 3 V at 2.40–2.79 Å
V ×1 at 0.6078 0.5050 0.6499; neighbours 3 O at 2.12–2.21 Å, 4 V at 2.43–2.80 Å
V ×1 at 0.8853 0.4883 0.3577; neighbours 2 O at 2.14–2.23 Å, 4 V at 2.47–2.72 Å
V ×1 at 0.1369 0.8464 0.2649; neighbours 4 O at 1.87–2.29 Å, 4 V at 2.38–2.87 Å
V ×1 at 0.3508 0.7039 0.4665; neighbours 2 O at 1.94–1.97 Å, 6 V at 2.38–2.87 Å
V ×1 at 0.5657 0.1043 0.4360; neighbours 2 O at 1.93–2.12 Å, 6 V at 2.40–2.87 Å
O ×1 at 0.6574 0.2783 0.0411; neighbours 3 Sc at 2.07–2.19 Å, 2 V at 2.23–2.27 Å
O ×1 at 0.2951 0.4366 0.7864; neighbours 3 V at 2.02–2.13 Å, 2 Sc at 2.14–2.20 Å
O ×1 at 0.0762 0.0620 0.8859; neighbours 2 V at 2.14–2.25 Å, 4 Sc at 2.18–2.31 Å
O ×1 at 0.8779 0.6754 0.9482; neighbours 3 Sc at 2.07–2.11 Å, 2 V at 2.21–2.29 Å
O ×1 at 0.1709 0.5259 0.1857; neighbours 3 V at 1.94–2.14 Å, 2 Sc at 2.07–2.10 Å
O ×1 at 0.8494 0.9631 0.3484; neighbours 4 V at 1.87–1.99 Å, 1 Sc at 2.24 Å
O ×1 at 0.5531 0.8480 0.7473; neighbours 4 V at 1.97–2.22 Å, 2 Sc at 2.16 Å
O ×1 at 0.4027 0.9313 0.1202; neighbours 2 V at 2.02–2.12 Å, 3 Sc at 2.04–2.18 Å
Volume 58.1 Å³ per formula unit, formation energy -244 kcal/mol

### Co3I
Space group I4/mmm (No. 139), 8 atoms in the conventional cell
Cell: a = 3.763 Å, c = 7.672 Å
Co ×4 at 0.5000 0.0000 0.7500; neighbours 4 I at 2.69 Å
Co ×2 at 0.0000 0.0000 0.5000; neighbours 4 I at 2.66 Å
I ×2 at 0.5000 0.5000 0.5000; neighbours 12 Co at 2.66–2.69 Å
Volume 54.3 Å³ per formula unit, formation energy 68 kcal/mol

### Li4Fe3O8
Space group R-3 (No. 148), 45 atoms in the conventional cell
Cell: a = 5.575 Å, c = 14.942 Å
Li ×3 at 0.3333 0.6667 0.6667; neighbours 6 O at 2.11 Å
Li ×6 at 0.0000 0.0000 0.3580; neighbours 4 O at 1.86–2.01 Å
Li ×3 at 0.0000 0.0000 0.5000; neighbours 6 O at 1.98 Å
Fe ×9 at 0.5000 0.0000 0.5000; neighbours 6 O at 1.86–1.90 Å
O ×6 at 0.6667 0.3333 0.5670; neighbours 1 Li at 1.86 Å, 3 Fe at 1.90 Å
O ×18 at 0.1708 0.3502 0.5694; neighbours 2 Fe at 1.86–1.90 Å, 3 Li at 1.98–2.11 Å
Volume 134.1 Å³ per formula unit, formation energy -597 kcal/mol